Crystal structures (calculated, ±3 kJ/mol per atom)

### BaTbMn2O5
Space group P4/nmm (No. 129), 18 atoms in the conventional cell, origin choice 2
Cell: a = 5.549 Å, c = 7.638 Å
Ba ×2 at 0.7500 0.2500 0.0000
Tb ×2 at 0.7500 0.2500 0.5000
Mn ×2 at 0.7500 0.7500 0.2552
Mn ×2 at 0.7500 0.7500 0.7256
O ×8 at 0.9916 0.9916 0.6840
O ×2 at 0.7500 0.7500 0.9925
Volume 117.6 Å³ per formula unit, formation energy -2468 kJ/mol
Same arrangement of atoms: BaYMn2O5, BaErMn2O5

### BaTbMn2O6
Space group Pmma (No. 51), 20 atoms in the conventional cell
Cell: a = 5.436 Å, b = 7.665 Å, c = 5.470 Å
Ba ×2 at 0.7500 0.0000 0.7563
Tb ×2 at 0.7500 0.5000 0.7595
Mn ×4 at 0.7500 0.7435 0.2501
O ×4 at 0.0000 0.7446 0.0000
O ×2 at 0.7500 0.0000 0.2771
O ×2 at 0.7500 0.5000 0.1873
O ×4 at 0.5000 0.6987 0.5000
Volume 114.0 Å³ per formula unit, formation energy -2643 kJ/mol


Crystal structure (±0.03 eV per atom)

### Tl2Ba2Mn3O10
Space group P1 (No. 1), 17 atoms in the conventional cell
Cell: a = 3.671 Å, b = 3.729 Å, c = 17.475 Å, α = 90.02 °, β = 90.10 °, γ = 90.01 °
Ba ×1; neighbours 9 O at 2.59–3.18 Å
Ba ×1; neighbours 9 O at 2.50–3.22 Å
Mn ×1; neighbours 5 O at 1.87–1.98 Å
Mn ×1; neighbours 5 O at 1.78–1.93 Å
Mn ×1; neighbours 5 O at 1.88–2.16 Å
Tl ×1; neighbours 6 O at 1.99–2.70 Å
Tl ×1; neighbours 6 O at 1.98–2.70 Å
O ×1; neighbours 3 Mn at 1.87–2.16 Å, 2 Ba at 2.99 Å
O ×1; neighbours 1 Tl at 1.98 Å, 4 Ba at 2.79 Å
O ×1; neighbours 2 Mn at 1.94 Å, 2 Ba at 2.50 Å
O ×1; neighbours 5 Tl at 2.05–2.70 Å, 1 Ba at 3.22 Å
O ×1; neighbours 3 Mn at 1.78–1.97 Å
O ×1; neighbours 2 Mn at 1.88 Å, 2 Ba at 2.67 Å
O ×1; neighbours 1 Tl at 1.99 Å, 4 Ba at 2.78 Å
O ×1; neighbours 2 Mn at 1.91–1.93 Å, 2 Ba at 2.59 Å
O ×1; neighbours 5 Tl at 2.05–2.70 Å, 1 Ba at 3.18 Å
O ×1; neighbours 3 Mn at 1.88–1.98 Å
Volume 239.3 Å³ per formula unit, formation energy -30.58 eV per formula unit